Crystal structures (computed, machine-learned potential, ±5 kJ/mol per atom)

Li2Sn3P4O14
Space group P1 (No. 1), 23 atoms in the conventional cell
Cell: a = 6.272 Å, b = 7.382 Å, c = 8.013 Å, α = 104.06 °, β = 99.16 °, γ = 113.10 °
Li ×1 at 0.2978 0.9616 0.6893
Li ×1 at 0.7309 0.0476 0.3008
Sn ×1 at 0.0450 0.0047 0.9928
Sn ×1 at 0.3100 0.5344 0.2990
Sn ×1 at 0.6724 0.4753 0.7054
P ×1 at 0.0801 0.2573 0.6703
P ×1 at 0.3497 0.6901 0.9367
P ×1 at 0.6490 0.3087 0.0608
P ×1 at 0.9094 0.7402 0.3346
O ×1 at 0.5678 0.6980 0.8760
O ×1 at 0.2909 0.3274 0.5891
O ×1 at 0.3938 0.7418 0.1393
O ×1 at 0.0733 0.0808 0.7391
O ×1 at 0.1433 0.4513 0.8520
O ×1 at 0.1373 0.7572 0.4505
O ×1 at 0.2503 0.8259 0.8712
O ×1 at 0.7623 0.1873 0.1298
O ×1 at 0.8435 0.2147 0.5524
O ×1 at 0.8352 0.5524 0.1450
O ×1 at 0.9465 0.9282 0.2812
O ×1 at 0.6001 0.2606 0.8577
O ×1 at 0.6946 0.6703 0.4128
O ×1 at 0.4168 0.2844 0.1142
Volume 317.3 Å³ per formula unit, formation energy -4991 kJ/mol

LiVF4
Space group P2_1/c (No. 14), 48 atoms in the conventional cell
Cell: a = 7.360 Å, b = 10.598 Å, c = 10.355 Å, β = 134.59 °
Li ×4 at 0.1650 0.0090 0.4153
Li ×4 at 0.7354 0.0416 0.8655
V ×4 at 0.2732 0.7546 0.8812
V ×4 at 0.7695 0.7297 0.8771
F ×4 at 0.2608 0.9091 0.9543
F ×4 at 0.9078 0.8891 0.9637
F ×4 at 0.6516 0.9386 0.3382
F ×4 at 0.2722 0.9200 0.3255
F ×4 at 0.0593 0.6740 0.9104
F ×4 at 0.4722 0.7111 0.3318
F ×4 at 0.9666 0.6826 0.1304
F ×4 at 0.5874 0.7193 0.1365
Volume 71.9 Å³ per formula unit, formation energy -1821 kJ/mol

Li2VHP2O8
Space group P2_1 (No. 4), 28 atoms in the conventional cell
Cell: a = 4.793 Å, b = 7.983 Å, c = 7.470 Å, β = 103.76 °
Li ×2 at 0.8702 0.3658 0.4068
Li ×2 at 0.3537 0.1337 0.9090
V ×2 at 0.2485 0.4993 0.7546
P ×2 at 0.8788 0.3482 0.0165
P ×2 at 0.3815 0.1552 0.5096
H ×2 at 0.2872 0.5150 0.2664
O ×2 at 0.8622 0.5422 0.5904
O ×2 at 0.7607 0.1778 0.0548
O ×2 at 0.8973 0.8261 0.1000
O ×2 at 0.0003 0.4394 0.1972
O ×2 at 0.2666 0.3211 0.5590
O ×2 at 0.3896 0.6752 0.5998
O ×2 at 0.5082 0.0629 0.6969
O ×2 at 0.3669 0.9578 0.0934
Volume 138.8 Å³ per formula unit, formation energy -3367 kJ/mol

Na3YH6Si3O12
Space group P2_12_12_1 (No. 19), 100 atoms in the conventional cell
Cell: a = 6.949 Å, b = 11.656 Å, c = 13.367 Å
Na ×4 at 0.7288 0.7105 0.0607
Na ×4 at 0.2249 0.8771 0.4028
Na ×4 at 0.1544 0.2305 0.1621
Y ×4 at 0.3549 0.5132 0.7991
Si ×4 at 0.1126 0.5135 0.0345
Si ×4 at 0.1213 0.7377 0.1563
Si ×4 at 0.3482 0.9624 0.1401
H ×4 at 0.1208 0.6445 0.4733
H ×4 at 0.0367 0.7363 0.5444
H ×4 at 0.5199 0.8360 0.2818
H ×4 at 0.5255 0.5265 0.1696
H ×4 at 0.4790 0.5255 0.0541
H ×4 at 0.4050 0.7205 0.2951
O ×4 at 0.3983 0.5591 0.6357
O ×4 at 0.0645 0.7222 0.4741
O ×4 at 0.1999 0.5083 0.4668
O ×4 at 0.5792 0.5437 0.1035
O ×4 at 0.5312 0.9571 0.2142
O ×4 at 0.0951 0.6527 0.0583
O ×4 at 0.1657 0.0312 0.1799
O ×4 at 0.1921 0.6701 0.2535
O ×4 at 0.0806 0.3008 0.3253
O ×4 at 0.2845 0.8282 0.1151
O ×4 at 0.5064 0.7683 0.3260
O ×4 at 0.4182 0.0149 0.0317
Volume 270.7 Å³ per formula unit, formation energy -5762 kJ/mol

Ba2CoFeClF7
Space group P-1 (No. 2), 24 atoms in the conventional cell
Cell: a = 5.753 Å, b = 7.713 Å, c = 8.929 Å, α = 73.49 °, β = 89.91 °, γ = 89.27 °
Ba ×2 at 0.2452 0.3296 0.4133
Ba ×2 at 0.2525 0.3110 0.9236
Fe ×2 at 0.2613 0.8279 0.2656
Co ×2 at 0.2397 0.8189 0.8259
Cl ×2 at 0.2520 0.8824 0.5342
F ×2 at 0.2460 0.7450 0.0645
F ×2 at 0.0548 0.0337 0.1673
F ×2 at 0.4459 0.0230 0.8250
F ×2 at 0.0129 0.6208 0.8385
F ×2 at 0.5000 0.3602 0.1608
F ×2 at 0.9980 0.6440 0.3443
F ×2 at 0.5080 0.3717 0.6514
Volume 189.9 Å³ per formula unit, formation energy -3669 kJ/mol

NpI3
Space group Cmcm (No. 63), 16 atoms in the conventional cell
Cell: a = 4.275 Å, b = 13.971 Å, c = 9.891 Å
Np ×4 at 0.5000 0.2586 0.7500
I ×4 at 0.0000 0.4210 0.7500
I ×8 at 0.5000 0.3541 0.0653
Volume 147.7 Å³ per formula unit, formation energy -535 kJ/mol

CeSe2
Space group P1 (No. 1), 12 atoms in the conventional cell
Cell: a = 5.813 Å, b = 7.505 Å, c = 8.745 Å, α = 74.36 °, β = 71.73 °, γ = 71.23 °
Ce ×1 at 0.5403 0.5225 0.8675
Ce ×1 at 0.4277 0.3342 0.4738
Ce ×1 at 0.1737 0.1324 0.0572
Ce ×1 at 0.9680 0.8755 0.5584
Se ×1 at 0.6984 0.6205 0.4890
Se ×1 at 0.0902 0.7574 0.0719
Se ×1 at 0.3467 0.7350 0.2472
Se ×1 at 0.6389 0.1425 0.7798
Se ×1 at 0.4359 0.8946 0.6219
Se ×1 at 0.6059 0.2210 0.1518
Se ×1 at 0.9952 0.2624 0.3766
Se ×1 at 0.0789 0.5023 0.7874
Volume 84.2 Å³ per formula unit, formation energy -503 kJ/mol

Sr10Mg3Fe2Mo5O30
Space group P-1 (No. 2), 100 atoms in the conventional cell
Cell: a = 5.529 Å, b = 5.564 Å, c = 45.411 Å, α = 92.94 °, β = 90.00 °, γ = 119.79 °
Sr ×2 at 0.7748 0.0491 0.8250
Sr ×2 at 0.4750 0.4497 0.9250
Sr ×2 at 0.1751 0.8501 0.0250
Sr ×2 at 0.8753 0.2505 0.1250
Sr ×2 at 0.5753 0.6510 0.2249
Sr ×2 at 0.2750 0.0520 0.3252
Sr ×2 at 0.9753 0.4508 0.4251
Sr ×2 at 0.6748 0.8497 0.5250
Sr ×2 at 0.3744 0.2487 0.6248
Sr ×2 at 0.0749 0.6482 0.7250
Mg ×2 at 0.7494 0.9985 0.7499
Mg ×2 at 0.4496 0.3994 0.8500
Mg ×2 at 0.1499 0.7998 0.9500
Fe ×2 at 0.9503 0.4021 0.3505
Fe ×2 at 0.6503 0.8005 0.4500
Mo ×2 at 0.0996 0.6991 0.7999
Mo ×2 at 0.7999 0.0997 0.9000
Mo ×1 at 0.5000 0.5000 0.0000
Mo ×2 at 0.5996 0.7018 0.2999
Mo ×2 at 0.3003 0.1010 0.4001
Mo ×1 at 0.0000 0.5000 0.5000
O ×2 at 0.9309 0.3615 0.7757
O ×2 at 0.6315 0.7619 0.8758
O ×2 at 0.3315 0.1621 0.9759
O ×2 at 0.0315 0.5624 0.0760
O ×2 at 0.7314 0.9629 0.1760
O ×2 at 0.4302 0.3630 0.2761
O ×2 at 0.1294 0.7589 0.3755
O ×2 at 0.8293 0.1577 0.4755
O ×2 at 0.5286 0.5561 0.5754
O ×2 at 0.2283 0.9577 0.6755
O ×2 at 0.3135 0.5755 0.8205
O ×2 at 0.0139 0.9763 0.9206
O ×2 at 0.7141 0.3767 0.0207
O ×2 at 0.4142 0.7770 0.1207
O ×2 at 0.1139 0.1769 0.2208
O ×2 at 0.8128 0.5746 0.3212
O ×2 at 0.5127 0.9729 0.4214
O ×2 at 0.2119 0.3716 0.5214
O ×2 at 0.9118 0.7707 0.6214
O ×2 at 0.6129 0.1732 0.7204
O ×2 at 0.3885 0.8644 0.7722
O ×2 at 0.0887 0.2652 0.8723
O ×2 at 0.7889 0.6655 0.9724
O ×2 at 0.4891 0.0659 0.0725
O ×2 at 0.1896 0.4663 0.1726
O ×2 at 0.8907 0.8658 0.2727
O ×2 at 0.5971 0.2672 0.3724
O ×2 at 0.2970 0.6665 0.4724
O ×2 at 0.9968 0.0655 0.5724
O ×2 at 0.6922 0.4638 0.6721
Volume 605.1 Å³ per formula unit, formation energy -13436 kJ/mol


Crystal structures (±1.2 kcal/mol per atom)

### Na10Ca4Zr4Si5S7O48
Space group P1 (No. 1), 234 atoms in the conventional cell
Cell: a = 9.028 Å, b = 15.528 Å, c = 22.994 Å, α = 90.65 °, β = 90.05 °, γ = 90.65 °
Na: neighbours 5 to 9 O at 2.19–3.02 Å
Ca: neighbours 6 to 7 O at 2.13–2.94 Å
Zr: neighbours 6 to 7 O at 1.91–2.58 Å
Si: neighbours 4 O at 1.57–1.70 Å
S: neighbours 4 O at 1.43–1.51 Å
O: neighbours 0 to 1 Si at 1.57–1.70 Å, 0 to 3 Na at 2.19–3.02 Å, 0 to 1 Ca at 2.13–2.94 Å, 0 to 1 S at 1.43–1.51 Å, 0 to 1 Zr at 1.91–2.58 Å
Volume 1074.4 Å³ per formula unit, formation energy -4636 kcal/mol

### LiMg
Space group Cm (No. 8), 12 atoms in the conventional cell
Cell: a = 10.995 Å, b = 3.406 Å, c = 6.903 Å, β = 108.09 °
Li ×2 at 0.5267 0.5000 0.0480
Li ×2 at 0.8667 0.5000 0.7242
Li ×2 at 0.5223 0.5000 0.5609
Mg ×2 at 0.6929 0.0000 0.8797
Mg ×2 at 0.6883 0.0000 0.3937
Mg ×2 at 0.8694 0.5000 0.2267
Volume 41.0 Å³ per formula unit, formation energy -2 kcal/mol

### Fe3P3O13
Space group P2_1/m (No. 11), 38 atoms in the conventional cell
Cell: a = 7.222 Å, b = 6.142 Å, c = 10.438 Å, β = 100.26 °
Fe ×2 at 0.3710 0.7500 0.6969
Fe ×2 at 0.7745 0.7500 0.9513
Fe ×2 at 0.0000 0.0000 0.5000
P ×2 at 0.2290 0.7500 0.9767
P ×2 at 0.7314 0.7500 0.2717
P ×2 at 0.3059 0.2500 0.3796
O ×2 at 0.3531 0.2500 0.2401
O ×4 at 0.7145 0.0497 0.9412
O ×2 at 0.7875 0.7500 0.1403
O ×4 at 0.2045 0.0462 0.4082
O ×2 at 0.6520 0.2500 0.1335
O ×2 at 0.8583 0.2500 0.3905
O ×2 at 0.0204 0.7500 0.9159
O ×4 at 0.6126 0.5545 0.3007
O ×2 at 0.5182 0.2500 0.4504
O ×2 at 0.0867 0.2500 0.6210
Volume 227.8 Å³ per formula unit, formation energy -852 kcal/mol

### SrMn7O12
Space group R-3 (No. 148), 60 atoms in the conventional cell
Cell: a = 10.376 Å, c = 6.457 Å
Sr ×3 at 0.6667 0.3333 0.3333
Mn ×9 at 0.8333 0.6667 0.1667
Mn ×3 at 0.6667 0.3333 0.8333
Mn ×9 at 0.8333 0.1667 0.6667
O ×18 at 0.6798 0.4919 0.0005
O ×18 at 0.7736 0.0395 0.9069
Volume 200.7 Å³ per formula unit, formation energy -1001 kcal/mol